## Relaxed crystal structures (computed, from a machine-learned potential, ±1.2 kcal/mol per atom)

### VW3P6O24
Space group P1 (No. 1), 34 atoms in the conventional cell
Cell: a = 8.537 Å, b = 8.545 Å, c = 8.758 Å, α = 61.13 °, β = 61.12 °, γ = 60.05 °
V ×1 at 0.1431 0.1392 0.5727; neighbours 6 O at 1.95–2.00 Å
P ×1 at 0.5311 0.2487 0.2540; neighbours 4 O at 1.49–1.57 Å
P ×1 at 0.2481 0.9673 0.2555; neighbours 4 O at 1.48–1.57 Å
P ×1 at 0.9676 0.5239 0.2541; neighbours 4 O at 1.49–1.57 Å
P ×1 at 0.0314 0.4699 0.7465; neighbours 4 O at 1.48–1.55 Å
P ×1 at 0.7512 0.0372 0.7486; neighbours 4 O at 1.49–1.57 Å
P ×1 at 0.4619 0.7515 0.7498; neighbours 4 O at 1.49–1.54 Å
W ×1 at 0.8604 0.8556 0.4290; neighbours 6 O at 1.88–1.99 Å
W ×1 at 0.6342 0.6424 0.0765; neighbours 6 O at 1.87–1.97 Å
W ×1 at 0.3623 0.3613 0.9211; neighbours 6 O at 1.88–1.99 Å
O ×1 at 0.4891 0.6870 0.9350; neighbours 1 P at 1.54 Å, 1 W at 1.94 Å
O ×1 at 0.8643 0.5158 0.9181; neighbours 1 P at 1.55 Å, 1 W at 1.91 Å
O ×1 at 0.6970 0.0599 0.2753; neighbours 1 P at 1.53 Å, 1 W at 1.98 Å
O ×1 at 0.6894 0.8802 0.9190; neighbours 1 P at 1.52 Å, 1 W at 1.97 Å
O ×1 at 0.5942 0.4002 0.2317; neighbours 1 P at 1.53 Å, 1 W at 1.95 Å
O ×1 at 0.3492 0.2493 0.4088; neighbours 1 P at 1.49 Å, 1 V at 1.99 Å
O ×1 at 0.0650 0.9643 0.2661; neighbours 1 P at 1.53 Å, 1 W at 1.97 Å
O ×1 at 0.4095 0.7775 0.2219; neighbours 1 P at 1.57 Å, 1 W at 1.87 Å
O ×1 at 0.7814 0.5902 0.2223; neighbours 1 P at 1.52 Å, 1 W at 1.96 Å
O ×1 at 0.0258 0.6536 0.5833; neighbours 1 P at 1.53 Å, 1 W at 1.99 Å
O ×1 at 0.0308 0.3117 0.7209; neighbours 1 P at 1.48 Å, 1 V at 2.00 Å
O ×1 at 0.7678 0.0078 0.5773; neighbours 1 P at 1.57 Å, 1 W at 1.90 Å
O ×1 at 0.2450 0.9714 0.4244; neighbours 1 P at 1.48 Å, 1 V at 1.99 Å
O ×1 at 0.9531 0.6895 0.2985; neighbours 1 P at 1.57 Å, 1 W at 1.88 Å
O ×1 at 0.9908 0.3425 0.4098; neighbours 1 P at 1.49 Å, 1 V at 1.97 Å
O ×1 at 0.2130 0.4147 0.7883; neighbours 1 P at 1.55 Å, 1 W at 1.88 Å
O ×1 at 0.5907 0.2289 0.7564; neighbours 1 P at 1.53 Å, 1 W at 1.95 Å
O ×1 at 0.9345 0.0344 0.7309; neighbours 1 P at 1.49 Å, 1 V at 1.98 Å
O ×1 at 0.6526 0.7544 0.5974; neighbours 1 P at 1.53 Å, 1 W at 1.96 Å
O ×1 at 0.4241 0.5908 0.7554; neighbours 1 P at 1.53 Å, 1 W at 1.94 Å
O ×1 at 0.2982 0.1273 0.0821; neighbours 1 P at 1.52 Å, 1 W at 1.98 Å
O ×1 at 0.3049 0.9399 0.7245; neighbours 1 P at 1.49 Å, 1 V at 1.95 Å
O ×1 at 0.1338 0.5147 0.0754; neighbours 1 P at 1.53 Å, 1 W at 1.99 Å
O ×1 at 0.5046 0.2969 0.0695; neighbours 1 P at 1.57 Å, 1 W at 1.91 Å
Volume 459.5 Å³ per formula unit, formation energy -1837 kcal/mol

### LiSc2Co
Space group Fm-3m (No. 225), 16 atoms in the conventional cell
Cell: a = 6.469 Å
Li ×4 at 0.5000 0.0000 0.0000; neighbours 8 Sc at 2.80 Å, 6 Co at 3.23 Å
Sc ×8 at 0.2500 0.2500 0.7500; neighbours 4 Co at 2.80 Å, 4 Li at 2.80 Å, 6 Sc at 3.23 Å
Co ×4 at 0.0000 0.0000 0.0000; neighbours 8 Sc at 2.80 Å, 6 Li at 3.23 Å
Volume 67.7 Å³ per formula unit, formation energy -13 kcal/mol
Same arrangement of atoms: MgWOs2, Mg2PtCd, ZrCu2Al, Tm2IrPt

### SmBi3
Space group I4/mmm (No. 139), 8 atoms in the conventional cell
Cell: a = 4.623 Å, c = 11.006 Å
Sm ×2 at 0.0000 0.0000 0.0000; neighbours 12 Bi at 3.27–3.59 Å, 4 Sm at 4.62 Å
Bi ×4 at 0.0000 0.5000 0.2500; neighbours 8 Bi at 3.27–3.59 Å, 4 Sm at 3.59 Å
Bi ×2 at 0.5000 0.5000 0.0000; neighbours 4 Sm at 3.27 Å, 8 Bi at 3.59 Å
Volume 117.6 Å³ per formula unit, formation energy -52 kcal/mol
Same arrangement of atoms: CeBi3

### Y3In5
Space group Pnma (No. 62), 32 atoms in the conventional cell
Cell: a = 12.150 Å, b = 10.300 Å, c = 6.371 Å
Y ×4 at 0.4400 0.2500 0.3496; neighbours 9 In at 2.99–3.45 Å, 8 Y at 3.85–4.46 Å
Y ×8 at 0.3561 0.9942 0.8911; neighbours 10 In at 3.13–3.50 Å, 7 Y at 3.76–4.46 Å
In ×4 at 0.9945 0.2500 0.6185; neighbours 4 In at 2.95–3.28 Å, 6 Y at 3.06–3.45 Å
In ×4 at 0.2527 0.2500 0.6540; neighbours 5 Y at 2.99–3.30 Å, 6 In at 3.05–3.40 Å
In ×4 at 0.2115 0.2500 0.1265; neighbours 4 In at 2.98–3.40 Å, 6 Y at 3.12–3.50 Å
In ×8 at 0.0974 0.0453 0.8766; neighbours 4 In at 2.95–3.16 Å, 6 Y at 3.08–3.43 Å
Volume 199.3 Å³ per formula unit, formation energy -113 kcal/mol

### Mg14MnCu
Space group P-6m2 (No. 187), 16 atoms in the conventional cell
Cell: a = 6.250 Å, c = 9.968 Å
Mg ×3 at 0.6694 0.8347 0.0000; neighbours 10 Mg at 3.07–3.15 Å, 2 Mn at 3.13 Å
Mg ×3 at 0.6636 0.8318 0.5000; neighbours 10 Mg at 3.06–3.15 Å, 2 Cu at 3.13 Å
Mg ×6 at 0.8278 0.1722 0.2549; neighbours 1 Cu at 3.00 Å, 10 Mg at 3.02–3.23 Å, 1 Mn at 3.08 Å
Mg ×2 at 0.3333 0.6667 0.2479; neighbours 12 Mg at 3.07–3.13 Å
Mn ×1 at 0.6667 0.3333 0.0000; neighbours 12 Mg at 3.08–3.13 Å
Cu ×1 at 0.6667 0.3333 0.5000; neighbours 12 Mg at 3.00–3.13 Å
Volume 337.3 Å³ per formula unit, formation energy 17 kcal/mol
Same arrangement of atoms: Mg14NbW, Mg14LaW, SrMg14Ni, LiMg14Co

### MgScBO4
Space group Pmc2_1 (No. 26), 28 atoms in the conventional cell
Cell: a = 3.208 Å, b = 9.421 Å, c = 9.394 Å
Mg ×2 at 0.5000 0.4412 0.0988; neighbours 6 O at 1.98–2.19 Å
Mg ×2 at 0.5000 0.8159 0.1199; neighbours 6 O at 2.00–2.17 Å
Sc ×2 at 0.0000 0.0559 0.8998; neighbours 6 O at 1.95–2.20 Å
Sc ×2 at 0.0000 0.6689 0.8913; neighbours 7 O at 1.99–2.74 Å
B ×2 at 0.5000 0.1289 0.1721; neighbours 3 O at 1.36–1.40 Å
B ×2 at 0.0000 0.3746 0.8276; neighbours 3 O at 1.36–1.39 Å
O ×2 at 0.5000 0.3671 0.5117; neighbours 2 Mg at 1.98–2.00 Å, 2 Sc at 1.99 Å
O ×2 at 0.0000 0.1318 0.4879; neighbours 2 Sc at 1.95–2.09 Å, 2 Mg at 2.09 Å
O ×2 at 0.5000 0.2586 0.2357; neighbours 1 B at 1.36 Å, 1 Mg at 2.15 Å, 2 Sc at 2.28 Å
O ×2 at 0.0000 0.2412 0.7639; neighbours 1 B at 1.39 Å, 1 Sc at 2.16 Å, 2 Mg at 2.17 Å
O ×2 at 0.5000 0.1189 0.0260; neighbours 1 B at 1.38 Å, 2 Sc at 2.08 Å
O ×2 at 0.0000 0.3891 0.9715; neighbours 1 B at 1.36 Å, 2 Mg at 2.06 Å, 1 Sc at 2.74 Å
O ×2 at 0.5000 0.0025 0.2498; neighbours 1 B at 1.40 Å, 1 Mg at 2.14 Å, 2 Sc at 2.20 Å
O ×2 at 0.0000 0.4966 0.7439; neighbours 1 B at 1.39 Å, 1 Sc at 2.13 Å, 2 Mg at 2.19 Å
Volume 71.0 Å³ per formula unit, formation energy -538 kcal/mol


## Relaxed crystal structures (±0.05 eV/atom)

RbHgF3
Space group Pm-3m (No. 221), 5 atoms in the conventional cell
Cell: a = 4.498 Å
Rb ×1 at 0.0000 0.0000 0.0000; neighbours 12 F at 3.18 Å
Hg ×1 at 0.5000 0.5000 0.5000; neighbours 6 F at 2.25 Å
F ×3 at 0.5000 0.0000 0.5000; neighbours 2 Hg at 2.25 Å, 4 Rb at 3.18 Å
Volume 91.0 Å³ per formula unit, formation energy -2.121 eV/atom

BaCaNiBiO6
Space group F-43m (No. 216), 40 atoms in the conventional cell
Cell: a = 7.998 Å
Ba ×4 at 0.2500 0.7500 0.7500; neighbours 12 O at 2.83 Å
Ca ×4 at 0.7500 0.2500 0.2500; neighbours 12 O at 2.83 Å
Ni ×4 at 0.5000 0.5000 0.5000; neighbours 6 O at 1.92 Å
Bi ×4 at 0.5000 0.5000 0.0000; neighbours 6 O at 2.07 Å
O ×24 at 0.5000 0.5000 0.2594; neighbours 1 Ni at 1.92 Å, 1 Bi at 2.07 Å, 2 Ba at 2.83 Å, 2 Ca at 2.83 Å
Volume 127.9 Å³ per formula unit, formation energy -1.823 eV/atom

CrZr2N3
Space group Immm (No. 71), 12 atoms in the conventional cell
Cell: a = 3.066 Å, b = 3.586 Å, c = 11.975 Å
Zr ×4 at 0.0000 0.5000 0.8511; neighbours 7 N at 2.17–2.37 Å
Cr ×2 at 0.5000 0.0000 0.0000; neighbours 4 N at 1.79–2.03 Å
N ×2 at 0.5000 0.5000 0.0000; neighbours 2 Cr at 1.79 Å, 4 Zr at 2.35 Å
N ×4 at 0.0000 0.5000 0.6699; neighbours 1 Cr at 2.03 Å, 5 Zr at 2.17–2.37 Å
Volume 65.8 Å³ per formula unit, formation energy -1.342 eV/atom